Relaxed crystal structures (computed, ±0.05 eV per atom)

PbC4N6
Space group Pnma (No. 62), 44 atoms in the conventional cell
Cell: a = 13.461 Å, b = 3.967 Å, c = 11.857 Å
Pb ×4 at 0.7873 0.2500 0.8779; neighbours 9 N at 2.63–2.99 Å
C ×4 at 0.6762 0.7500 0.6745; neighbours 2 N at 1.17–1.29 Å
C ×4 at 0.0012 0.2500 0.6513; neighbours 2 N at 1.17–1.31 Å
C ×4 at 0.9808 0.2500 0.1077; neighbours 2 N at 1.17–1.30 Å
C ×4 at 0.1537 0.7500 0.4232; neighbours 2 N at 1.18–1.29 Å
N ×4 at 0.0958 0.7500 0.3365; neighbours 2 C at 1.29–1.31 Å, 1 Pb at 2.99 Å
N ×4 at 0.2146 0.7500 0.4944; neighbours 1 C at 1.18 Å, 2 Pb at 2.68 Å
N ×4 at 0.7606 0.2500 0.2425; neighbours 1 C at 1.17 Å, 2 Pb at 2.63 Å
N ×4 at 0.5879 0.2500 0.8498; neighbours 1 C at 1.17 Å, 1 Pb at 2.70 Å
N ×4 at 0.5676 0.2500 0.3878; neighbours 1 C at 1.17 Å, 2 Pb at 2.79 Å
N ×4 at 0.6150 0.7500 0.5905; neighbours 2 C at 1.29 Å, 1 Pb at 2.84 Å
Volume 158.3 Å³ per formula unit, formation energy 4.68 eV per formula unit

---

KAuSe5
Space group Ibam (No. 72), 56 atoms in the conventional cell
Cell: a = 8.481 Å, b = 11.254 Å, c = 16.377 Å
K ×4 at 0.5000 0.5000 0.0000; neighbours 10 Se at 3.37–3.84 Å
K ×4 at 0.0000 0.5000 0.2500; neighbours 8 Se at 3.30–3.45 Å
Au ×8 at 0.5000 0.3699 0.2500; neighbours 2 Se at 2.42 Å
Se ×16 at 0.2902 0.3701 0.8499; neighbours 1 Se at 2.36 Å, 1 Au at 2.42 Å, 2 K at 3.30–3.37 Å
Se ×16 at 0.7140 0.8321 0.1126; neighbours 2 Se at 2.34 Å, 2 K at 3.45–3.59 Å
Se ×8 at 0.0437 0.6604 0.0000; neighbours 2 Se at 2.34 Å, 1 K at 3.84 Å
Volume 195.4 Å³ per formula unit, formation energy -2.42 eV per formula unit

---

CeAgGa3
Space group I-4m2 (No. 119), 10 atoms in the conventional cell
Cell: a = 4.259 Å, c = 10.812 Å
Ce ×2 at 0.5000 0.5000 0.5000; neighbours 12 Ga at 3.25–3.44 Å, 4 Ag at 3.44 Å, 4 Ce at 4.26 Å
Ga ×4 at 0.5000 0.5000 0.1129; neighbours 3 Ga at 2.44–2.59 Å, 2 Ag at 2.59 Å, 4 Ce at 3.25 Å
Ga ×2 at 0.0000 0.5000 0.2500; neighbours 4 Ga at 2.59 Å, 4 Ag at 3.01 Å, 4 Ce at 3.44 Å
Ag ×2 at 0.5000 0.0000 0.2500; neighbours 8 Ga at 2.59–3.01 Å, 4 Ce at 3.44 Å
Volume 98.0 Å³ per formula unit, formation energy -2.86 eV per formula unit
Same arrangement of atoms: CeZnGa3, TbAgAl3, YCuGa3, YAgAl3

---

TmAl3C3
Space group P6_3/mmc (No. 194), 14 atoms in the conventional cell
Cell: a = 3.392 Å, c = 17.095 Å
Tm ×2 at 0.0000 0.0000 0.0000; neighbours 6 C at 2.50 Å, 6 Al at 3.00 Å, 6 Tm at 3.39 Å
Al ×4 at 0.3333 0.6667 0.1326; neighbours 4 C at 2.01–2.08 Å, 3 Al at 2.80 Å, 3 Tm at 3.00 Å
Al ×2 at 0.6667 0.3333 0.2500; neighbours 3 C at 1.96 Å, 6 Al at 2.80 Å
C ×4 at 0.6667 0.3333 0.0911; neighbours 3 Al at 2.08 Å, 3 Tm at 2.50 Å
C ×2 at 0.3333 0.6667 0.2500; neighbours 5 Al at 1.96–2.01 Å
Volume 85.2 Å³ per formula unit, formation energy -3.60 eV per formula unit
Same arrangement of atoms: GdAl3C3, ScAl3C3, YAl3C3, TbAl3C3

---

MgC8N6
Space group Pmna (No. 53), 30 atoms in the conventional cell
Cell: a = 7.525 Å, b = 5.303 Å, c = 10.478 Å
Mg ×2 at 0.5000 0.0000 0.5000; neighbours 6 N at 2.14–2.18 Å
C ×4 at 0.0000 0.6151 0.7498; neighbours 1 N at 1.16 Å, 1 C at 1.40 Å
C ×4 at 0.0000 0.4224 0.6582; neighbours 3 C at 1.40 Å
C ×8 at 0.1591 0.3144 0.6157; neighbours 1 N at 1.16 Å, 1 C at 1.40 Å
N ×8 at 0.2886 0.2218 0.5783; neighbours 1 C at 1.16 Å, 1 Mg at 2.14 Å
N ×4 at 0.0000 0.7718 0.8272; neighbours 1 C at 1.16 Å, 1 Mg at 2.18 Å
Volume 209.0 Å³ per formula unit, formation energy 2.98 eV per formula unit

---

Mg3FeO4
Space group Pm-3m (No. 221), 8 atoms in the conventional cell
Cell: a = 4.221 Å
Mg ×3 at 0.0000 0.5000 0.5000; neighbours 6 O at 2.11 Å
Fe ×1 at 0.0000 0.0000 0.0000; neighbours 6 O at 2.11 Å
O ×3 at 0.5000 0.0000 0.0000; neighbours 4 Mg at 2.11 Å, 2 Fe at 2.11 Å
O ×1 at 0.5000 0.5000 0.5000; neighbours 6 Mg at 2.11 Å
Volume 75.2 Å³ per formula unit, formation energy -21.44 eV per formula unit
Same arrangement of atoms: KNa3H4, Sr3CdO4, Mg3CeO4, Ba3CaO4

---

BaSrPrTiO6
Space group F-43m (No. 216), 40 atoms in the conventional cell
Cell: a = 8.285 Å
Ba ×4 at 0.0000 0.0000 0.0000; neighbours 12 O at 2.93 Å
Sr ×4 at 0.0000 0.0000 0.5000; neighbours 12 O at 2.93 Å
Pr ×4 at 0.7500 0.2500 0.2500; neighbours 6 O at 2.19 Å
Ti ×4 at 0.2500 0.7500 0.7500; neighbours 6 O at 1.96 Å
O ×24 at 0.5137 0.2500 0.7500; neighbours 1 Ti at 1.96 Å, 1 Pr at 2.19 Å, 2 Sr at 2.93 Å, 2 Ba at 2.93 Å
Volume 142.2 Å³ per formula unit, formation energy -32.96 eV per formula unit
Same arrangement of atoms: CaEuCrZrO6, NaZrSnWO6, NaCaTbWO6, KCaDyWO6

---

Ce3AlVS7
Space group P6_3 (No. 173), 24 atoms in the conventional cell
Cell: a = 10.000 Å, c = 6.022 Å
Ce ×6 at 0.1434 0.3751 0.7382; neighbours 8 S at 2.84–3.57 Å
Al ×2 at 0.3333 0.6667 0.1601; neighbours 4 S at 2.20–2.24 Å
V ×2 at 0.0000 0.0000 0.5407; neighbours 6 S at 2.51–2.53 Å
S ×6 at 0.0903 0.2320 0.2934; neighbours 2 V at 2.51–2.53 Å, 4 Ce at 2.87–3.57 Å
S ×6 at 0.4212 0.5190 0.0144; neighbours 1 Al at 2.24 Å, 3 Ce at 2.84–2.99 Å
S ×2 at 0.3333 0.6667 0.5260; neighbours 1 Al at 2.20 Å, 3 Ce at 2.86 Å
Volume 260.8 Å³ per formula unit, formation energy -24.56 eV per formula unit
Same arrangement of atoms: Ce3AlTiS7, Sm3MnAlS7, Ce3MnAlS7, BeSm3CrS7